## Reactions of SrO with oxides of group 4 (computed, ±8 kJ/mol)

| element | reaction | energy per formula unit of product (kJ/mol) | change in volume (%) |
| --- | --- | --- | --- |
| Ti | TiO2 + SrO → SrTiO3 | -136 | -8.0 |
| Zr | ZrO2 + SrO → SrZrO3 | -77 | -0.4 |
| Hf | HfO2 + SrO → SrHfO3 | -86 | -0.9 |